Crystal structures (computed, from a machine-learned potential, ±0.03 eV/atom)

Na4Ti2Nb2Si5SO24
Space group P1 (No. 1), 114 atoms in the conventional cell
Cell: a = 8.770 Å, b = 8.774 Å, c = 21.892 Å, α = 89.70 °, β = 89.59 °, γ = 60.15 °
Na: neighbours 6 to 8 O at 2.28–3.02 Å
Ti: neighbours 6 O at 1.79–2.30 Å
Nb: neighbours 6 O at 1.85–2.18 Å
Si: neighbours 4 O at 1.58–1.65 Å
S: neighbours 4 O at 1.45–1.49 Å
O: neighbours 0 to 1 Si at 1.58–1.65 Å, 0 to 1 Ti at 1.79–2.30 Å, 0 to 3 Na at 2.28–3.02 Å, 0 to 1 Nb at 1.85–2.18 Å, 0 to 1 S at 1.45–1.49 Å
Volume 487.0 Å³ per formula unit, formation energy -2.799 eV/atom

---

Na8Y3NbSi5SO24
Space group P1 (No. 1), 126 atoms in the conventional cell
Cell: a = 9.187 Å, b = 9.201 Å, c = 21.907 Å, α = 89.81 °, β = 89.40 °, γ = 60.25 °
Na: neighbours 5 to 9 O at 2.17–3.04 Å
Y: neighbours 6 to 7 O at 2.09–2.82 Å
Nb: neighbours 6 O at 1.86–2.30 Å
Si: neighbours 4 O at 1.59–1.71 Å
S: neighbours 4 O at 1.46–1.48 Å
O: neighbours 0 to 1 Si at 1.59–1.71 Å, 0 to 2 Y at 2.09–2.82 Å, 1 to 4 Na at 2.17–3.04 Å, 0 to 1 S at 1.46–1.48 Å, 0 to 1 Nb at 1.86–2.30 Å
Volume 535.9 Å³ per formula unit, formation energy -2.894 eV/atom

---

Na2Y2Nb2Si3S3O24
Space group P1 (No. 1), 108 atoms in the conventional cell
Cell: a = 8.830 Å, b = 8.872 Å, c = 23.096 Å, α = 87.78 °, β = 89.28 °, γ = 60.31 °
Na: neighbours 5 to 6 O at 2.24–2.92 Å
Y: neighbours 6 O at 2.05–2.39 Å
Nb: neighbours 6 O at 1.82–2.54 Å
Si: neighbours 4 O at 1.55–1.75 Å
S: neighbours 4 O at 1.43–1.55 Å
O: neighbours 0 to 1 Si at 1.55–1.75 Å, 0 to 1 Y at 2.05–2.39 Å, 0 to 1 S at 1.43–1.55 Å, 0 to 2 Na at 2.24–2.92 Å, 0 to 1 Nb at 1.82–2.54 Å
Volume 523.5 Å³ per formula unit, formation energy -2.582 eV/atom

---

Na6Y4Nb4Si7S5O48
Space group P1 (No. 1), 222 atoms in the conventional cell
Cell: a = 8.935 Å, b = 15.536 Å, c = 22.585 Å, α = 89.89 °, β = 89.99 °, γ = 89.98 °
Na: neighbours 4 to 8 O at 2.21–3.03 Å
Y: neighbours 6 to 7 O at 2.04–3.00 Å
Nb: neighbours 6 O at 1.80–2.27 Å
Si: neighbours 4 O at 1.57–1.71 Å
S: neighbours 4 O at 1.44–1.51 Å
O: neighbours 0 to 1 S at 1.44–1.51 Å, 0 to 1 Nb at 1.80–2.27 Å, 0 to 1 Si at 1.57–1.71 Å, 0 to 2 Na at 2.21–3.03 Å, 0 to 2 Y at 2.04–3.00 Å
Volume 1045.1 Å³ per formula unit, formation energy -2.685 eV/atom

---

Na10Y4Nb4Si9S3O48
Space group P1 (No. 1), 234 atoms in the conventional cell
Cell: a = 8.974 Å, b = 15.628 Å, c = 23.013 Å, α = 91.93 °, β = 90.34 °, γ = 90.43 °
Na: neighbours 4 to 8 O at 2.23–3.04 Å
Y: neighbours 6 O at 2.09–2.52 Å
Nb: neighbours 6 O at 1.84–2.32 Å
Si: neighbours 4 O at 1.57–1.72 Å
S: neighbours 4 O at 1.44–1.49 Å
O: neighbours 0 to 1 S at 1.44–1.49 Å, 0 to 1 Y at 2.09–2.52 Å, 0 to 1 Si at 1.57–1.72 Å, 0 to 3 Na at 2.23–3.04 Å, 0 to 1 Nb at 1.84–2.32 Å
Volume 1075.2 Å³ per formula unit, formation energy -2.777 eV/atom

---

Na4YNb3Si5SO24
Space group P1 (No. 1), 114 atoms in the conventional cell
Cell: a = 8.914 Å, b = 8.940 Å, c = 22.240 Å, α = 90.06 °, β = 90.03 °, γ = 119.72 °
Na: neighbours 6 to 8 O at 2.24–3.05 Å
Y: neighbours 6 O at 2.08–2.36 Å
Nb: neighbours 6 O at 1.84–2.30 Å
Si: neighbours 4 O at 1.57–1.72 Å
S: neighbours 4 O at 1.45–1.50 Å
O: neighbours 0 to 1 S at 1.45–1.50 Å, 0 to 1 Y at 2.08–2.36 Å, 0 to 3 Na at 2.24–3.05 Å, 0 to 1 Si at 1.57–1.72 Å, 0 to 1 Nb at 1.84–2.30 Å
Volume 513.1 Å³ per formula unit, formation energy -2.809 eV/atom